# Crystal structure (computed, ±0.7 kcal/mol per atom)

Ca4Nb2O9
Space group Pc (No. 7), 60 atoms in the conventional cell
Cell: a = 7.945 Å, b = 5.759 Å, c = 18.358 Å, β = 115.25 °
Ca ×2 at 0.1593 0.2440 0.6654; neighbours 6 O at 2.25–2.30 Å
Ca ×2 at 0.4091 0.8022 0.6627; neighbours 8 O at 2.28–2.92 Å
Ca ×2 at 0.2524 0.3063 0.5109; neighbours 9 O at 2.27–3.13 Å
Ca ×2 at 0.7354 0.1990 0.4896; neighbours 9 O at 2.25–3.14 Å
Ca ×2 at 0.5840 0.7000 0.3355; neighbours 8 O at 2.32–2.89 Å
Ca ×2 at 0.8397 0.2527 0.3352; neighbours 6 O at 2.23–2.31 Å
Ca ×2 at 0.0711 0.8168 0.3327; neighbours 8 O at 2.32–2.93 Å
Ca ×2 at 0.9184 0.3181 0.1679; neighbours 8 O at 2.32–2.79 Å
Nb ×2 at 0.6792 0.2359 0.6684; neighbours 6 O at 1.88–2.27 Å
Nb ×2 at 0.4870 0.7511 0.4978; neighbours 6 O at 1.91–2.17 Å
Nb ×2 at 0.9886 0.7491 0.5027; neighbours 6 O at 1.93–2.26 Å
Nb ×2 at 0.3196 0.2662 0.3307; neighbours 6 O at 1.88–2.26 Å
O ×2 at 0.8487 0.2983 0.6206; neighbours 1 Nb at 1.93 Å, 3 Ca at 2.25–2.35 Å
O ×2 at 0.5429 0.5564 0.5947; neighbours 2 Nb at 1.99–2.27 Å, 3 Ca at 2.41–2.79 Å
O ×2 at 0.1519 0.5753 0.5985; neighbours 1 Nb at 1.96 Å, 4 Ca at 2.26–2.73 Å
O ×2 at 0.5130 0.0374 0.5630; neighbours 2 Nb at 2.00–2.15 Å, 3 Ca at 2.43–2.80 Å
O ×2 at 0.1176 0.0272 0.5571; neighbours 1 Nb at 1.93 Å, 4 Ca at 2.25–2.92 Å
O ×2 at 0.7831 0.7903 0.5329; neighbours 2 Nb at 1.95–2.17 Å, 2 Ca at 2.33–2.46 Å
O ×2 at 0.2274 0.7135 0.4671; neighbours 2 Nb at 1.91–2.26 Å, 2 Ca at 2.32–2.46 Å
O ×2 at 0.9020 0.4552 0.4474; neighbours 1 Nb at 1.94 Å, 4 Ca at 2.23–2.86 Å
O ×2 at 0.4936 0.4723 0.4355; neighbours 2 Nb at 1.98–2.18 Å, 3 Ca at 2.35–2.96 Å
O ×2 at 0.8576 0.9096 0.3998; neighbours 1 Nb at 1.96 Å, 4 Ca at 2.28–2.79 Å
O ×2 at 0.4639 0.9523 0.4052; neighbours 2 Nb at 2.00–2.26 Å, 3 Ca at 2.39–2.93 Å
O ×2 at 0.1537 0.2033 0.3797; neighbours 1 Nb at 1.92 Å, 3 Ca at 2.27–2.38 Å
O ×2 at 0.5320 0.2931 0.3035; neighbours 1 Nb at 1.96 Å, 4 Ca at 2.27–3.14 Å
O ×2 at 0.2091 0.5466 0.2797; neighbours 1 Nb at 1.89 Å, 4 Ca at 2.30–2.85 Å
O ×2 at 0.8155 0.5678 0.2565; neighbours 1 Nb at 1.89 Å, 4 Ca at 2.28–2.89 Å
O ×2 at 0.1828 0.0759 0.2416; neighbours 1 Nb at 1.88 Å, 4 Ca at 2.27–2.84 Å
O ×2 at 0.7933 0.0395 0.2218; neighbours 1 Nb at 1.88 Å, 4 Ca at 2.31–2.92 Å
O ×2 at 0.4683 0.7919 0.1959; neighbours 1 Nb at 1.95 Å, 4 Ca at 2.28–3.13 Å
Volume 189.9 Å³ per formula unit, formation energy -1123 kcal/mol